# Relaxed crystal structure (calculated, machine-learned potential, ±0.04 eV/atom)

### ThU8O18
Space group P-1 (No. 2), 27 atoms in the conventional cell
Cell: a = 6.680 Å, b = 6.681 Å, c = 8.624 Å, α = 82.58 °, β = 75.04 °, γ = 80.41 °
Th ×1 at 0.0000 0.0000 0.5000; neighbours 8 O at 2.39 Å
U ×2 at 0.3340 0.6660 0.1659; neighbours 8 O at 2.35 Å
U ×2 at 0.7766 0.5559 0.3884; neighbours 8 O at 2.35–2.37 Å
U ×2 at 0.1113 0.2230 0.0540; neighbours 8 O at 2.35–2.37 Å
U ×2 at 0.5559 0.1119 0.2764; neighbours 8 O at 2.35–2.37 Å
O ×2 at 0.5832 0.6660 0.9170; neighbours 4 U at 2.35 Å
O ×2 at 0.0282 0.5559 0.1383; neighbours 4 U at 2.35–2.37 Å
O ×2 at 0.0848 0.6632 0.4153; neighbours 3 U at 2.36 Å, 1 Th at 2.39 Å
O ×2 at 0.8057 0.1109 0.0278; neighbours 4 U at 2.35 Å
O ×2 at 0.4725 0.4449 0.3607; neighbours 4 U at 2.35 Å
O ×2 at 0.8597 0.2248 0.3031; neighbours 3 U at 2.35 Å, 1 Th at 2.39 Å
O ×2 at 0.2531 0.0005 0.2468; neighbours 3 U at 2.35 Å, 1 Th at 2.39 Å
O ×2 at 0.6912 0.8873 0.4717; neighbours 3 U at 2.35 Å, 1 Th at 2.39 Å
O ×2 at 0.3605 0.2225 0.8061; neighbours 4 U at 2.35–2.37 Å
Volume 365.2 Å³ per formula unit, formation energy -3.816 eV/atom

---

# Relaxed crystal structures (±1.2 kcal/mol per atom)

### AuXe2Sb3F18
Space group P2_1/c (No. 14), 96 atoms in the conventional cell
Cell: a = 7.665 Å, b = 10.209 Å, c = 21.238 Å, β = 93.73 °
Sb ×4 at 0.7822 0.1682 0.5249
Sb ×4 at 0.8752 0.1579 0.7378
Sb ×4 at 0.3094 0.4499 0.6301
Au ×4 at 0.5658 0.8144 0.6152
Xe ×4 at 0.3671 0.9899 0.6620
Xe ×4 at 0.7844 0.6381 0.5777
F ×4 at 0.8264 0.0036 0.7964
F ×4 at 0.6726 0.7952 0.6964
F ×4 at 0.8215 0.0362 0.6743
F ×4 at 0.9272 0.2522 0.8116
F ×4 at 0.1038 0.0944 0.7432
F ×4 at 0.6389 0.1941 0.7438
F ×4 at 0.9135 0.2975 0.6851
F ×4 at 0.4524 0.8283 0.5282
F ×4 at 0.6383 0.1906 0.5911
F ×4 at 0.8783 0.1452 0.4474
F ×4 at 0.7910 0.3487 0.5139
F ×4 at 0.9952 0.1576 0.5708
F ×4 at 0.7400 0.9877 0.5288
F ×4 at 0.0940 0.4505 0.5841
F ×4 at 0.3268 0.6308 0.6154
F ×4 at 0.5112 0.4642 0.6831
F ×4 at 0.4287 0.4101 0.5592
F ×4 at 0.2783 0.2784 0.6556
Volume 414.6 Å³ per formula unit, formation energy -1068 kcal/mol

### La4NS3Cl3
Space group P6_3mc (No. 186), 22 atoms in the conventional cell
Cell: a = 9.377 Å, c = 6.965 Å
La ×6 at 0.4011 0.2005 0.7512
La ×2 at 0.6667 0.3333 0.2104
S ×6 at 0.5303 0.0605 0.4701
N ×2 at 0.6667 0.3333 0.8665
Cl ×6 at 0.7380 0.8690 0.6430
Volume 265.2 Å³ per formula unit, formation energy -634 kcal/mol
Same arrangement of atoms: Nd4NS3Cl3, Ce4NS3Cl3, Pr4NS3Cl3

### LiRh2As
Space group Fm-3m (No. 225), 16 atoms in the conventional cell
Cell: a = 5.846 Å
Li ×4 at 0.5000 0.5000 0.5000
As ×4 at 0.5000 0.0000 0.5000
Rh ×8 at 0.2500 0.2500 0.7500
Volume 50.0 Å³ per formula unit, formation energy -52 kcal/mol
Same arrangement of atoms: TiTaOs2, Ti2IrNi, HfTiRe2, Ta2FeRu

### Cs2ThP3S9
Space group P-1 (No. 2), 60 atoms in the conventional cell
Cell: a = 12.232 Å, b = 12.414 Å, c = 12.455 Å, α = 114.45 °, β = 102.49 °, γ = 100.16 °
Cs ×2 at 0.1706 0.2293 0.5558
Cs ×2 at 0.9005 0.4312 0.7384
Cs ×2 at 0.8747 0.1469 0.1030
Cs ×2 at 0.6504 0.0736 0.7280
Th ×2 at 0.3897 0.7149 0.6795
Th ×2 at 0.6476 0.6780 0.9958
P ×2 at 0.2251 0.8702 0.5555
P ×2 at 0.3550 0.3641 0.3586
P ×2 at 0.7848 0.4533 0.0115
P ×2 at 0.6836 0.4165 0.1259
P ×2 at 0.6980 0.9690 0.2530
P ×2 at 0.7661 0.8002 0.8124
S ×2 at 0.8891 0.3478 0.9784
S ×2 at 0.5554 0.7116 0.5504
S ×2 at 0.5351 0.5593 0.7117
S ×2 at 0.4023 0.1829 0.7556
S ×2 at 0.4001 0.9600 0.8411
S ×2 at 0.6634 0.4281 0.8587
S ×2 at 0.7966 0.4468 0.2871
S ×2 at 0.4181 0.4693 0.8639
S ×2 at 0.1518 0.7320 0.5902
S ×2 at 0.3557 0.1348 0.1102
S ×2 at 0.8549 0.6391 0.1254
S ×2 at 0.1544 0.2745 0.0882
S ×2 at 0.8786 0.0973 0.5648
S ×2 at 0.1739 0.0823 0.8143
S ×2 at 0.1324 0.0842 0.2220
S ×2 at 0.6293 0.1696 0.4837
S ×2 at 0.5735 0.2422 0.0504
S ×2 at 0.7367 0.5312 0.5533
Volume 401.0 Å³ per formula unit, formation energy -381 kcal/mol

### CeDyZn2
Space group Fm-3m (No. 225), 16 atoms in the conventional cell
Cell: a = 7.230 Å
Ce ×4 at 0.0000 0.0000 0.0000
Dy ×4 at 0.0000 0.5000 0.0000
Zn ×8 at 0.7500 0.2500 0.2500
Volume 94.5 Å³ per formula unit, formation energy -30 kcal/mol
Same arrangement of atoms: NaNdTl2, Be2MnOs, Be2PtAu, MgNdHg2

### NaMgTi3P3S3O24
Space group P1 (No. 1), 105 atoms in the conventional cell
Cell: a = 8.405 Å, b = 8.415 Å, c = 21.879 Å, α = 89.97 °, β = 89.90 °, γ = 60.10 °
Na: neighbours 6 O at 2.32–2.67 Å
Mg: neighbours 6 O at 1.94–2.14 Å
Ti: neighbours 6 O at 1.82–2.06 Å
P: neighbours 4 O at 1.47–1.56 Å
S: neighbours 4 O at 1.43–1.50 Å
O: neighbours 0 to 1 S at 1.43–1.50 Å, 0 to 1 Ti at 1.82–2.06 Å, 0 to 1 P at 1.47–1.56 Å, 0 to 1 Mg at 1.94–2.14 Å, 0 to 1 Na at 2.32–2.67 Å
Volume 447.2 Å³ per formula unit, formation energy -1980 kcal/mol

### Sr6Sb6S17
Space group P2_12_12_1 (No. 19), 116 atoms in the conventional cell
Cell: a = 8.249 Å, b = 15.237 Å, c = 22.745 Å
Sr ×4 at 0.2566 0.5568 0.9573
Sr ×4 at 0.2493 0.9399 0.0446
Sr ×4 at 0.2534 0.4452 0.7891
Sr ×4 at 0.2493 0.9504 0.7126
Sr ×4 at 0.2523 0.3333 0.6246
Sr ×4 at 0.2550 0.8344 0.8764
Sb ×4 at 0.4846 0.5718 0.6086
Sb ×4 at 0.9714 0.5779 0.5915
Sb ×4 at 0.4940 0.3248 0.9413
Sb ×4 at 0.9899 0.8179 0.5856
Sb ×4 at 0.0211 0.7078 0.7312
Sb ×4 at 0.4987 0.6923 0.7491
S ×4 at 0.4941 0.7057 0.9305
S ×4 at 0.3597 0.7511 0.0018
S ×4 at 0.0001 0.7039 0.9283
S ×4 at 0.2605 0.5229 0.6695
S ×4 at 0.4933 0.4371 0.5510
S ×4 at 0.2351 0.9730 0.3362
S ×4 at 0.0061 0.9308 0.9461
S ×4 at 0.2134 0.7687 0.6564
S ×4 at 0.7797 0.6241 0.5098
S ×4 at 0.4964 0.9617 0.6166
S ×4 at 0.2208 0.6268 0.5067
S ×4 at 0.7737 0.7703 0.6500
S ×4 at 0.9986 0.9715 0.6191
S ×4 at 0.2915 0.1467 0.6829
S ×4 at 0.2518 0.3453 0.3064
S ×4 at 0.0023 0.1541 0.2791
S ×4 at 0.5006 0.1508 0.2812
Volume 714.7 Å³ per formula unit, formation energy -829 kcal/mol

### Ba2MgTi2S6
Space group C2/m (No. 12), 22 atoms in the conventional cell
Cell: a = 12.847 Å, b = 6.841 Å, c = 5.884 Å, β = 102.10 °
Ba ×4 at 0.7134 0.0000 0.1836
Mg ×2 at 0.5000 0.0000 0.5000
Ti ×2 at 0.5000 0.5000 0.5000
Ti ×2 at 0.0000 0.0000 0.0000
S ×4 at 0.6610 0.5000 0.3047
S ×8 at 0.5796 0.7525 0.7808
Volume 252.8 Å³ per formula unit, formation energy -456 kcal/mol